## Polymorphs of MgV2Sb2O8 (calculated, ±2 kcal/mol)

1) P1, 163.6 Å³ per formula unit, relative energy 24.5 kcal/mol; a = 5.777 Å, b = 6.021 Å, c = 6.067 Å, α = 94.5 °, β = 114.8 °, γ = 115.7 °
   Mg: 5 O at 1.95–2.13 Å
   V: 5 to 6 O at 1.91–2.14 Å
   Sb: 3 to 6 O at 1.94–2.10 Å
   O: 1 to 2 Sb at 1.94–2.10 Å, 1 to 2 V at 1.91–2.14 Å, 0 to 1 Mg at 1.95–2.13 Å

2) P1, 156.6 Å³ per formula unit, relative energy 0.0 kcal/mol; a = 5.822 Å, b = 5.949 Å, c = 5.961 Å, α = 117.2 °, β = 99.1 °, γ = 111.6 °
   Mg: 6 O at 1.99–2.19 Å
   V: 5 to 6 O at 1.89–2.14 Å
   Sb: 4 to 6 O at 1.96–2.29 Å
   O: 1 to 2 V at 1.89–2.14 Å, 1 to 2 Sb at 1.96–2.29 Å, 0 to 1 Mg at 1.99–2.19 Å


## Polymorphs of MgV2Te2O7F2 (±7 meV/atom)

A) P-1, 182.8 Å³ per formula unit, energy above the lowest 23 meV/atom; a = 4.987 Å, b = 5.043 Å, c = 7.655 Å, α = 105.0 °, β = 94.3 °, γ = 98.2 °
   Mg: 4 O at 1.96–2.09 Å
   V: 4 O at 1.86–2.13 Å, 2 F at 1.97–2.03 Å
   Te: 4 O at 1.86–2.10 Å
   O: 0 to 2 V at 1.86–2.13 Å, 0 to 1 Mg at 1.96–2.09 Å, 1 to 2 Te at 1.86–2.10 Å
   F: 2 V at 1.97–2.03 Å

B) P1, 180.0 Å³ per formula unit, energy above the lowest 23 meV/atom; a = 4.825 Å, b = 5.484 Å, c = 7.224 Å, α = 72.7 °, β = 87.0 °, γ = 80.6 °
   Mg: 5 O at 1.94–2.35 Å
   V: 4 O at 1.81–2.12 Å, 2 F at 1.95–2.10 Å
   Te: 4 O at 1.88–2.16 Å
   O: 0 to 2 V at 1.81–2.12 Å, 0 to 1 Mg at 1.94–2.35 Å, 1 to 2 Te at 1.88–2.16 Å
   F: 2 V at 1.95–2.10 Å

C) P-1, 177.3 Å³ per formula unit, energy above the lowest 0 meV/atom; a = 4.867 Å, b = 5.206 Å, c = 7.382 Å, α = 78.3 °, β = 89.9 °, γ = 75.7 °
   Mg: 2 F at 1.96 Å, 4 O at 2.03–2.08 Å
   V: 4 O at 1.79–2.14 Å, 2 F at 1.99–2.10 Å
   Te: 4 O at 1.89–2.35 Å
   O: 0 to 2 V at 1.79–2.14 Å, 0 to 1 Mg at 2.03–2.08 Å, 0 to 2 Te at 1.89–2.35 Å
   F: 1 Mg at 1.96 Å, 2 V at 1.99–2.10 Å


## Polymorphs of MgV4Ge4O16

1) P1, 262.2 Å³ per formula unit, relative energy 13 meV/atom
   Mg: 6 O at 1.87–2.51 Å, 1 Ge at 2.44 Å
   V: 6 O at 1.65–2.20 Å
   Ge: 4 to 6 O at 1.72–2.05 Å, 0 to 1 Mg at 2.44 Å
   O: 1 to 2 Ge at 1.72–2.05 Å, 0 to 1 Mg at 1.87–2.51 Å, 1 to 2 V at 1.65–2.20 Å
2) P1, 233.7 Å³ per formula unit, relative energy 54 meV/atom
   Mg: 6 O at 1.92–2.01 Å
   V: 6 O at 1.84–2.06 Å, 2 V at 2.60–2.81 Å
   Ge: 6 O at 1.85–2.05 Å
   O: 1 to 2 Ge at 1.85–2.05 Å, 0 to 1 Mg at 1.92–2.01 Å, 1 to 2 V at 1.84–2.06 Å
3) P1, 242.6 Å³ per formula unit, relative energy 64 meV/atom
   Mg: 6 O at 2.00–2.40 Å
   V: 5 to 6 O at 1.79–2.29 Å, 1 to 2 V at 2.72–2.77 Å
   Ge: 5 to 6 O at 1.76–2.00 Å
   O: 0 to 3 V at 1.79–2.29 Å, 0 to 2 Ge at 1.76–2.00 Å, 0 to 2 Mg at 2.00–2.40 Å
4) P1, 279.1 Å³ per formula unit, relative energy 12 meV/atom
   Mg: 6 O at 1.90–2.49 Å
   V: 6 O at 1.69–2.37 Å, 0 to 1 V at 2.86 Å
   Ge: 4 O at 1.70–1.83 Å
   O: 0 to 2 Ge at 1.70–1.83 Å, 1 to 2 V at 1.69–2.37 Å, 0 to 1 Mg at 1.90–2.49 Å
5) P1, 262.5 Å³ per formula unit, relative energy 0 meV/atom
   Mg: 6 O at 1.89–2.25 Å
   V: 6 O at 1.69–2.21 Å, 0 to 1 V at 2.83 Å
   Ge: 4 to 6 O at 1.76–2.18 Å, 0 to 1 Ge at 2.82 Å
   O: 0 to 2 Ge at 1.76–2.18 Å, 1 to 2 V at 1.69–2.21 Å, 0 to 1 Mg at 1.89–2.25 Å